## Relaxed crystal structures (computed, ±1.2 kcal/mol per atom)

YCo3Ga2
Space group P6/mmm (No. 191), 18 atoms in the conventional cell
Cell: a = 8.930 Å, c = 3.860 Å
Y ×1 at 0.0000 0.0000 0.0000
Y ×2 at 0.6667 0.3333 0.5000
Ga ×6 at 0.0000 0.6872 0.5000
Co ×3 at 0.0000 0.5000 0.0000
Co ×6 at 0.3671 0.1835 0.0000
Volume 88.9 Å³ per formula unit, formation energy -56 kcal/mol
Same arrangement of atoms: TmNi3Ga2, DyCo3Ga2, TbCo3Ga2, TbNi3Ga2

YCoGa5
Space group P4/mmm (No. 123), 7 atoms in the conventional cell
Cell: a = 4.181 Å, c = 6.780 Å
Y ×1 at 0.0000 0.0000 0.0000
Ga ×4 at 0.0000 0.5000 0.3106
Ga ×1 at 0.5000 0.5000 0.0000
Co ×1 at 0.0000 0.0000 0.5000
Volume 118.5 Å³ per formula unit, formation energy -84 kcal/mol
Same arrangement of atoms: PuCoGa5, YbCoGa5, GdRhIn5, YCoIn5

YbCoGa5
Space group P4/mmm (No. 123), 7 atoms in the conventional cell
Cell: a = 4.162 Å, c = 6.711 Å
Yb ×1 at 0.0000 0.0000 0.0000
Ga ×1 at 0.5000 0.5000 0.0000
Ga ×4 at 0.0000 0.5000 0.6926
Co ×1 at 0.0000 0.0000 0.5000
Volume 116.3 Å³ per formula unit, formation energy -73 kcal/mol
Same arrangement of atoms: YCoIn5, GdRhIn5, YbRhIn5, YRhIn5

ZrCoGa
Space group P-62m (No. 189), 9 atoms in the conventional cell
Cell: a = 7.002 Å, c = 3.269 Å
Zr ×3 at 0.3993 0.3993 0.0000
Ga ×3 at 0.7338 0.7338 0.5000
Co ×2 at 0.6667 0.3333 0.5000
Co ×1 at 0.0000 0.0000 0.0000
Volume 46.3 Å³ per formula unit, formation energy -42 kcal/mol

Zr2CoGa3
Space group Cm (No. 8), 12 atoms in the conventional cell
Cell: a = 9.756 Å, b = 4.149 Å, c = 6.493 Å, β = 131.03 °
Zr ×2 at 0.0400 0.5000 0.2905
Zr ×2 at 0.9544 0.5000 0.7046
Ga ×2 at 0.8512 0.0000 0.3297
Ga ×2 at 0.3237 0.5000 0.8667
Ga ×2 at 0.6638 0.5000 0.0990
Co ×2 at 0.1674 0.0000 0.7095
Volume 99.1 Å³ per formula unit, formation energy -84 kcal/mol

ZrCo2Ga
Space group Fm-3m (No. 225), 16 atoms in the conventional cell
Cell: a = 6.038 Å
Zr ×4 at 0.5000 0.0000 0.5000
Ga ×4 at 0.0000 0.0000 0.5000
Co ×8 at 0.2500 0.2500 0.2500
Volume 55.0 Å³ per formula unit, formation energy -47 kcal/mol
Same arrangement of atoms: PaTc2Sn, TmRu2Sn, PmAg2In, TmRh2Tl

Zr2Co3Ga
Space group P6_3/mmc (No. 194), 12 atoms in the conventional cell
Cell: a = 5.069 Å, c = 7.764 Å
Zr ×4 at 0.6667 0.3333 0.9388
Ga ×2 at 0.0000 0.0000 0.0000
Co ×6 at 0.1718 0.3435 0.7500
Volume 86.4 Å³ per formula unit, formation energy -66 kcal/mol
Same arrangement of atoms: Nb2Ni3Si, Ce2Mn3Al, Nb2Co3Si, Sc2Co3Si

GdCo2
Space group Fd-3m (No. 227), 24 atoms in the conventional cell, origin choice 2
Cell: a = 7.228 Å
Gd ×8 at 0.3750 0.8750 0.8750
Co ×16 at 0.0000 0.0000 0.0000
Volume 47.2 Å³ per formula unit, formation energy -11 kcal/mol
Same arrangement of atoms: SrPd2, LaCo2, UFe2, SmFe2